Crystal structure (computed, machine-learned potential, ±0.03 eV/atom)

### NaZnAsO4
Space group P2_1/c (No. 14), 84 atoms in the conventional cell
Cell: a = 8.918 Å, b = 8.149 Å, c = 17.986 Å, β = 119.55 °
Na ×4 at 0.2989 0.5305 0.5708; neighbours 6 O at 2.32–2.81 Å
Na ×4 at 0.3511 0.9610 0.5887; neighbours 6 O at 2.33–2.70 Å
Na ×4 at 0.9993 0.9712 0.7555; neighbours 6 O at 2.37–3.01 Å
Zn ×4 at 0.3460 0.1640 0.9084; neighbours 4 O at 1.94–1.96 Å
Zn ×4 at 0.9811 0.1683 0.5778; neighbours 4 O at 1.95 Å
Zn ×4 at 0.3213 0.6719 0.7408; neighbours 4 O at 1.94–1.97 Å
As ×4 at 0.3481 0.7668 0.9099; neighbours 4 O at 1.68 Å
As ×4 at 0.0287 0.2255 0.4196; neighbours 4 O at 1.68 Å
As ×4 at 0.3089 0.2731 0.7323; neighbours 4 O at 1.68 Å
O ×4 at 0.5235 0.2564 0.7964; neighbours 1 As at 1.68 Å, 1 Zn at 1.94 Å, 2 Na at 2.45–2.81 Å
O ×4 at 0.2151 0.2512 0.7932; neighbours 1 As at 1.68 Å, 1 Zn at 1.94 Å, 2 Na at 2.45–2.84 Å
O ×4 at 0.5657 0.2686 0.9845; neighbours 1 As at 1.68 Å, 1 Zn at 1.95 Å, 2 Na at 2.39–2.72 Å
O ×4 at 0.8677 0.2730 0.6344; neighbours 1 As at 1.68 Å, 1 Zn at 1.95 Å, 1 Na at 2.37 Å
O ×4 at 0.4212 0.9459 0.8937; neighbours 1 As at 1.68 Å, 1 Zn at 1.96 Å, 1 Na at 2.35 Å
O ×4 at 0.1318 0.0459 0.4539; neighbours 1 As at 1.68 Å, 1 Zn at 1.95 Å, 1 Na at 2.35 Å
O ×4 at 0.4027 0.6227 0.8605; neighbours 1 As at 1.68 Å, 1 Zn at 1.95 Å, 1 Na at 2.33 Å
O ×4 at 0.1810 0.1291 0.9482; neighbours 1 As at 1.68 Å, 1 Zn at 1.95 Å, 1 Na at 2.32 Å
O ×4 at 0.0977 0.7805 0.6873; neighbours 1 As at 1.68 Å, 1 Zn at 1.95 Å, 2 Na at 2.40–3.01 Å
O ×4 at 0.9052 0.2627 0.4647; neighbours 1 As at 1.69 Å, 1 Zn at 1.96 Å, 2 Na at 2.33–2.70 Å
O ×4 at 0.2287 0.3653 0.1525; neighbours 1 As at 1.68 Å, 1 Zn at 1.96 Å, 1 Na at 2.40 Å
O ×4 at 0.2533 0.0429 0.1840; neighbours 1 As at 1.68 Å, 1 Zn at 1.97 Å, 2 Na at 2.34–2.95 Å
Volume 94.7 Å³ per formula unit, formation energy -1.861 eV/atom